## Crystal structures (calculated, ±0.03 eV per atom)

### Mg2V2O5
Space group Pmc2_1 (No. 26), 18 atoms in the conventional cell
Cell: a = 3.213 Å, b = 5.820 Å, c = 10.970 Å
Mg ×2 at 0.0000 0.1750 0.8799; neighbours 4 O at 1.92–1.97 Å
Mg ×2 at 0.0000 0.5067 0.0973; neighbours 6 O at 2.10–2.16 Å
V ×2 at 0.5000 0.9648 0.6306; neighbours 5 O at 1.87–2.13 Å
V ×2 at 0.5000 0.3168 0.3649; neighbours 5 O at 1.85–2.17 Å
O ×2 at 0.5000 0.2572 0.5597; neighbours 2 V at 1.87–2.17 Å, 2 Mg at 2.15 Å
O ×2 at 0.5000 0.9765 0.3142; neighbours 2 Mg at 1.97 Å, 2 V at 2.04 Å
O ×2 at 0.5000 0.3775 0.1991; neighbours 2 V at 1.85–2.13 Å, 2 Mg at 2.10 Å
O ×2 at 0.0000 0.1449 0.0541; neighbours 2 Mg at 1.92–2.16 Å, 2 V at 1.92 Å
O ×2 at 0.0000 0.5085 0.9035; neighbours 2 V at 1.95 Å, 2 Mg at 1.96–2.13 Å
Volume 102.6 Å³ per formula unit, formation energy −23.05 eV per formula unit

### MgV2O6
Space group Pbcn (No. 60), 36 atoms in the conventional cell
Cell: a = 13.516 Å, b = 5.538 Å, c = 4.813 Å
Mg ×4 at 0.0000 0.3154 0.7500; neighbours 6 O at 2.03–2.16 Å
V ×8 at 0.1627 0.1842 0.2523; neighbours 6 O at 1.67–2.21 Å
O ×8 at 0.0979 0.1010 0.9524; neighbours 2 V at 1.75–2.05 Å, 1 Mg at 2.03 Å
O ×8 at 0.0838 0.3779 0.3984; neighbours 1 V at 1.67 Å, 2 Mg at 2.07–2.16 Å
O ×8 at 0.2541 0.3663 0.1025; neighbours 3 V at 1.75–2.21 Å
Volume 90.1 Å³ per formula unit, formation energy −23.00 eV per formula unit

### MgV2O4
Space group R3m (No. 160), 42 atoms in the conventional cell
Cell: a = 5.912 Å, c = 14.618 Å
Mg ×3 at 0.3333 0.6667 0.6646; neighbours 4 O at 1.95–1.97 Å
Mg ×3 at 0.0000 0.0000 0.3738; neighbours 6 O at 2.05–2.08 Å
V ×9 at 0.8306 0.6612 0.5426; neighbours 6 O at 1.97–2.08 Å
V ×3 at 0.3333 0.6667 0.4188; neighbours 4 O at 1.91 Å
O ×3 at 0.0000 0.0000 0.6206; neighbours 4 V at 1.92–2.08 Å
O ×3 at 0.6667 0.3333 0.4659; neighbours 1 Mg at 1.97 Å, 3 V at 2.02 Å
O ×9 at 0.1576 0.8424 0.4633; neighbours 3 V at 1.91–2.04 Å, 1 Mg at 2.08 Å
O ×9 at 0.5122 0.0243 0.6184; neighbours 2 Mg at 1.95–2.05 Å, 2 V at 1.97 Å
Volume 73.8 Å³ per formula unit, formation energy −18.88 eV per formula unit
Same arrangement of atoms: ZnCu2O4, CaV2O4, LiMn2O4, MgFe2O4

### Mg2VO4
Space group I4_1/amd (No. 141), 28 atoms in the conventional cell, origin choice 2
Cell: a = 5.821 Å, c = 8.444 Å
Mg ×8 at 0.5000 0.5000 0.5000; neighbours 6 O at 2.07 Å
V ×4 at 0.0000 0.2500 0.3750; neighbours 4 O at 1.81 Å
O ×16 at 0.7518 0.7500 0.4955; neighbours 1 V at 1.81 Å, 3 Mg at 2.07 Å
Volume 71.5 Å³ per formula unit, formation energy −19.78 eV per formula unit
Same arrangement of atoms: NiCr2O4

### MgV4O10
Space group P-1 (No. 2), 15 atoms in the conventional cell
Cell: a = 5.618 Å, b = 5.743 Å, c = 6.587 Å, α = 91.86 °, β = 103.72 °, γ = 103.24 °
Mg ×1 at 0.5000 0.5000 0.0000; neighbours 6 O at 2.08–2.11 Å
V ×2 at 0.6621 0.0505 0.2787; neighbours 4 O at 1.65–1.80 Å
V ×2 at 0.1083 0.8449 0.1633; neighbours 6 O at 1.61–2.71 Å
O ×2 at 0.4416 0.7735 0.1907; neighbours 2 V at 1.76–1.98 Å, 1 Mg at 2.11 Å
O ×2 at 0.8965 0.0790 0.1298; neighbours 3 V at 1.80–1.99 Å
O ×2 at 0.4880 0.2462 0.2188; neighbours 2 V at 1.65–2.71 Å, 1 Mg at 2.08 Å
O ×2 at 0.8864 0.6023 0.1352; neighbours 1 V at 1.61 Å, 1 Mg at 2.08 Å
O ×2 at 0.7937 0.0719 0.5376; neighbours 2 V at 1.68–1.93 Å
Volume 200.1 Å³ per formula unit, formation energy −37.59 eV per formula unit

### MgV2O6
Space group Amm2 (No. 38), 18 atoms in the conventional cell
Cell: a = 5.140 Å, b = 5.422 Å, c = 9.496 Å
Mg ×2 at 0.5000 0.5000 0.0601; neighbours 5 O at 1.97–2.02 Å
V ×2 at 0.0000 0.0000 0.0620; neighbours 5 O at 1.58–1.88 Å, 2 V at 2.82 Å
V ×2 at 0.5000 0.5000 0.4397; neighbours 5 O at 1.64–1.84 Å, 2 V at 2.82 Å
O ×8 at 0.7428 0.7763 0.0036; neighbours 2 V at 1.84–1.88 Å, 1 Mg at 2.02 Å
O ×2 at 0.0000 0.0000 0.2283; neighbours 1 V at 1.58 Å
O ×2 at 0.5000 0.5000 0.2675; neighbours 1 V at 1.64 Å, 1 Mg at 1.97 Å
Volume 132.3 Å³ per formula unit, formation energy −22.34 eV per formula unit